## Relaxed crystal structures (calculated, ±3 kJ/mol per atom)

### Na2CuScF6
Space group Fm-3m (No. 225), 40 atoms in the conventional cell
Cell: a = 8.291 Å
Na ×8 at 0.7500 0.2500 0.2500
Sc ×4 at 0.5000 0.5000 0.0000
Cu ×4 at 0.5000 0.0000 0.0000
F ×24 at 0.7395 0.5000 0.0000
Volume 142.5 Å³ per formula unit, formation energy -2913 kJ/mol
Same arrangement of atoms: Rb2LiYBr6, Ba2ZrSnO6, K2BiAuF6, Rb2LiBiCl6

### Na2CuScF7
Space group Pnma (No. 62), 44 atoms in the conventional cell
Cell: a = 10.470 Å, b = 7.204 Å, c = 7.635 Å
Na ×4 at 0.0000 0.0000 0.0000
Na ×4 at 0.7620 0.2500 0.7117
Sc ×4 at 0.7701 0.2500 0.2193
Cu ×4 at 0.5000 0.5000 0.0000
F ×8 at 0.6181 0.5276 0.7607
F ×8 at 0.6466 0.4462 0.1383
F ×4 at 0.9618 0.2500 0.5529
F ×4 at 0.6713 0.2500 0.4453
F ×4 at 0.8574 0.2500 0.9785
Volume 144.0 Å³ per formula unit, formation energy -3374 kJ/mol